# Relaxed crystal structures (calculated, ±0.03 eV/atom)

Li2V3TeO8
Space group R-3m (No. 166), 42 atoms in the conventional cell
Cell: a = 5.879 Å, c = 15.277 Å
Li ×6; neighbours 4 O at 1.99–2.07 Å
V ×9; neighbours 6 O at 1.99–2.03 Å
Te ×3; neighbours 6 O at 2.06 Å
O ×6; neighbours 3 V at 1.99 Å, 1 Li at 2.07 Å
O ×18; neighbours 1 Li at 1.99 Å, 2 V at 2.03 Å, 1 Te at 2.06 Å
Volume 152.4 Å³ per formula unit, formation energy -2.150 eV/atom
Same arrangement of atoms: Mg2V3MoS8, Mg2Ga3WS8, Mg2MnTi3S8, Li2Cr3NbO8

LiVTeO5
Space group P2_12_12_1 (No. 19), 32 atoms in the conventional cell
Cell: a = 5.445 Å, b = 8.643 Å, c = 9.796 Å
Li ×4; neighbours 4 O at 1.95–2.03 Å
V ×4; neighbours 5 O at 1.61–1.94 Å, 1 Te at 2.69 Å
Te ×4; neighbours 2 O at 1.91–1.96 Å, 1 V at 2.69 Å
O ×4; neighbours 1 O at 1.46 Å, 1 V at 1.90 Å, 1 Li at 1.99 Å
O ×4; neighbours 1 Te at 1.91 Å, 1 V at 1.94 Å, 1 Li at 1.95 Å
O ×4; neighbours 1 O at 1.46 Å, 1 V at 1.87 Å, 1 Li at 2.03 Å
O ×4; neighbours 1 V at 1.89 Å, 1 Te at 1.96 Å, 1 Li at 2.00 Å
O ×4; neighbours 1 V at 1.61 Å
Volume 115.3 Å³ per formula unit, formation energy -1.534 eV/atom

LiVTe3O12
Space group P2 (No. 3), 17 atoms in the conventional cell
Cell: a = 4.740 Å, b = 8.277 Å, c = 5.086 Å, β = 93.37 °
Li ×1; neighbours 6 O at 1.98–2.33 Å
V ×1; neighbours 6 O at 1.86–1.92 Å
Te ×1; neighbours 6 O at 1.89–1.96 Å
Te ×1; neighbours 6 O at 1.89–1.97 Å
Te ×1; neighbours 6 O at 1.89–1.93 Å
O ×2; neighbours 1 V at 1.86 Å, 1 Te at 1.89 Å, 1 Li at 2.22 Å
O ×2; neighbours 2 Te at 1.92–1.96 Å
O ×2; neighbours 1 V at 1.86 Å, 1 Te at 1.89 Å
O ×2; neighbours 2 Te at 1.92–1.97 Å, 1 Li at 2.33 Å
O ×2; neighbours 1 V at 1.92 Å, 1 Te at 1.93 Å, 1 Li at 1.98 Å
O ×2; neighbours 2 Te at 1.89–1.92 Å
Volume 199.2 Å³ per formula unit, formation energy -1.359 eV/atom

LiV3Te2O12
Space group P-1 (No. 2), 36 atoms in the conventional cell
Cell: a = 6.199 Å, b = 7.212 Å, c = 10.664 Å, α = 92.75 °, β = 92.73 °, γ = 105.18 °
Li ×2; neighbours 5 O at 1.91–2.37 Å
V ×2; neighbours 6 O at 1.60–2.33 Å
V ×2; neighbours 6 O at 1.59–2.66 Å
V ×2; neighbours 6 O at 1.59–2.53 Å
Te ×2; neighbours 3 O at 1.88–1.91 Å
Te ×2; neighbours 3 O at 1.87–1.90 Å
O ×2; neighbours 1 Te at 1.90 Å, 1 V at 1.95 Å, 1 Li at 2.11 Å
O ×2; neighbours 3 V at 1.77–2.53 Å
O ×2; neighbours 3 V at 1.75–2.33 Å
O ×2; neighbours 1 Te at 1.87 Å, 1 Li at 1.91 Å, 1 V at 1.97 Å
O ×2; neighbours 1 V at 1.60 Å
O ×2; neighbours 1 V at 1.59 Å
O ×2; neighbours 1 Te at 1.91 Å, 1 V at 1.97 Å
O ×2; neighbours 1 V at 1.59 Å
O ×2; neighbours 1 Te at 1.88 Å, 1 V at 1.94 Å, 1 Li at 2.00 Å
O ×2; neighbours 3 V at 1.74–2.66 Å, 1 Li at 2.37 Å
O ×2; neighbours 1 V at 1.88 Å, 1 Te at 1.89 Å, 1 Li at 2.14 Å
O ×2; neighbours 1 Te at 1.88 Å, 1 V at 1.89 Å
Volume 229.3 Å³ per formula unit, formation energy -1.979 eV/atom

---

# Relaxed crystal structures (±0.7 kcal/mol per atom)

### LiVWTe2O12
Space group P1 (No. 1), 17 atoms in the conventional cell
Cell: a = 4.989 Å, b = 5.195 Å, c = 7.225 Å, α = 93.49 °, β = 90.16 °, γ = 90.44 °
Li ×1; neighbours 6 O at 2.01–2.10 Å
V ×1; neighbours 6 O at 1.71–2.06 Å
Te ×1; neighbours 6 O at 1.83–1.96 Å
Te ×1; neighbours 6 O at 1.83–2.03 Å
W ×1; neighbours 6 O at 1.86–1.94 Å
O ×1; neighbours 1 V at 1.86 Å, 1 Te at 1.92 Å, 1 Li at 2.03 Å
O ×1; neighbours 1 W at 1.86 Å, 1 Te at 1.90 Å
O ×1; neighbours 1 Te at 1.92 Å, 1 W at 1.94 Å, 1 Li at 2.04 Å
O ×1; neighbours 1 Te at 1.83 Å, 1 V at 2.01 Å, 1 Li at 2.05 Å
O ×1; neighbours 1 W at 1.87 Å, 1 Te at 1.92 Å
O ×1; neighbours 1 V at 1.75 Å, 1 Te at 1.96 Å
O ×1; neighbours 1 Te at 1.83 Å, 1 V at 2.06 Å, 1 Li at 2.10 Å
O ×1; neighbours 1 Te at 1.88 Å, 1 W at 1.89 Å
O ×1; neighbours 1 V at 1.71 Å, 1 Te at 2.03 Å
O ×1; neighbours 1 W at 1.88 Å, 1 Te at 1.91 Å
O ×1; neighbours 1 Te at 1.93 Å, 1 W at 1.93 Å, 1 Li at 2.01 Å
O ×1; neighbours 1 Te at 1.87 Å, 1 V at 1.96 Å, 1 Li at 2.05 Å
Volume 186.9 Å³ per formula unit, formation energy -637 kcal/mol

---

### Li2WTeO6
Space group P2_1/c (No. 14), 40 atoms in the conventional cell
Cell: a = 5.362 Å, b = 12.902 Å, c = 8.470 Å, β = 124.98 °
Li ×4; neighbours 4 O at 1.91–2.07 Å
Li ×4; neighbours 5 O at 1.94–2.26 Å
Te ×4; neighbours 3 O at 1.87–1.92 Å
W ×4; neighbours 6 O at 1.76–2.30 Å
O ×4; neighbours 1 W at 1.76 Å, 2 Li at 1.94–1.96 Å
O ×4; neighbours 1 W at 1.76 Å, 1 Li at 1.91 Å
O ×4; neighbours 1 W at 1.80 Å, 2 Li at 1.91–2.26 Å
O ×4; neighbours 1 Te at 1.92 Å, 1 W at 2.09 Å, 1 Li at 2.15 Å
O ×4; neighbours 1 Te at 1.91 Å, 2 Li at 2.07–2.13 Å, 1 W at 2.12 Å
O ×4; neighbours 1 Te at 1.87 Å, 1 Li at 2.09 Å, 1 W at 2.30 Å
Volume 120.0 Å³ per formula unit, formation energy -467 kcal/mol

---

### Li2ZrTeO6
Space group R3 (No. 146), 30 atoms in the conventional cell
Cell: a = 5.142 Å, c = 13.804 Å
Li ×3; neighbours 6 O at 1.98–2.43 Å
Li ×3; neighbours 6 O at 1.98–2.32 Å
Zr ×3; neighbours 6 O at 2.05–2.12 Å
Te ×3; neighbours 6 O at 1.90–1.92 Å
O ×9; neighbours 1 Te at 1.90 Å, 2 Li at 1.98–2.32 Å, 1 Zr at 2.12 Å
O ×9; neighbours 1 Te at 1.92 Å, 2 Li at 1.98–2.43 Å, 1 Zr at 2.05 Å
Volume 105.4 Å³ per formula unit, formation energy -547 kcal/mol
Same arrangement of atoms: Mn2FeNbO6, Mg2TaWO6, Mn2FeWO6, Mn2FeTaO6

---

### LiTi4O8
Space group Pm (No. 6), 13 atoms in the conventional cell
Cell: a = 4.982 Å, b = 2.938 Å, c = 9.507 Å, β = 91.66 °
Li ×1; neighbours 4 O at 1.82–2.09 Å
Ti ×1; neighbours 6 O at 1.89–2.09 Å
Ti ×1; neighbours 6 O at 1.91–2.03 Å
Ti ×1; neighbours 6 O at 1.94–2.05 Å
Ti ×1; neighbours 6 O at 1.90–2.01 Å
O ×1; neighbours 3 Ti at 1.91–2.01 Å
O ×1; neighbours 3 Ti at 1.93–2.00 Å
O ×1; neighbours 1 Li at 1.82 Å, 3 Ti at 1.99 Å
O ×1; neighbours 3 Ti at 1.89–1.98 Å
O ×1; neighbours 3 Ti at 1.95–2.00 Å, 1 Li at 2.09 Å
O ×1; neighbours 2 Li at 1.96 Å, 3 Ti at 2.03–2.05 Å
O ×1; neighbours 3 Ti at 1.90–2.09 Å
O ×1; neighbours 3 Ti at 1.94–1.97 Å
Volume 139.1 Å³ per formula unit, formation energy -938 kcal/mol